Crystal structure (computed, ±0.7 kcal/mol per atom)

LiFePO4
Space group Pna2_1 (No. 33), 28 atoms in the conventional cell
Cell: a = 8.000 Å, b = 8.927 Å, c = 4.905 Å
Li ×4; neighbours 3 O at 1.92–2.02 Å
Fe ×4; neighbours 5 O at 1.94–2.37 Å
P ×4; neighbours 4 O at 1.52–1.56 Å
O ×4; neighbours 1 P at 1.56 Å, 2 Fe at 2.01–2.04 Å
O ×4; neighbours 1 P at 1.54 Å, 2 Li at 1.92–2.02 Å, 1 Fe at 2.37 Å
O ×4; neighbours 1 P at 1.52 Å, 1 Fe at 2.05 Å
O ×4; neighbours 1 P at 1.54 Å, 1 Fe at 1.94 Å, 1 Li at 2.01 Å
Volume 87.6 Å³ per formula unit, formation energy −370 kcal/mol